Relaxed crystal structure (calculated, ±3 kJ/mol per atom)

CuC5O8
Space group Pbca (No. 61), 112 atoms in the conventional cell
Cell: a = 9.116 Å, b = 9.762 Å, c = 15.850 Å
Cu ×8 at 0.5499 0.8055 0.8054; neighbours 3 O at 1.82–1.97 Å
C ×8 at 0.3889 0.5923 0.6579; neighbours 1 O at 1.22 Å, 2 C at 1.52 Å
C ×8 at 0.3751 0.5759 0.5623; neighbours 1 O at 1.20 Å, 2 C at 1.53–1.55 Å
C ×8 at 0.4208 0.8197 0.5984; neighbours 1 O at 1.19 Å, 2 C at 1.55 Å
C ×8 at 0.4080 0.7819 0.0235; neighbours 1 O at 1.20 Å, 2 C at 1.55 Å
C ×8 at 0.3558 0.7425 0.6752; neighbours 2 O at 1.33–1.42 Å, 2 C at 1.52–1.55 Å
O ×8 at 0.1535 0.9722 0.5254; neighbours 1 C at 1.20 Å
O ×8 at 0.3717 0.7943 0.7522; neighbours 1 C at 1.33 Å, 1 Cu at 1.83 Å
O ×8 at 0.4680 0.9338 0.5959; neighbours 1 C at 1.19 Å
O ×8 at 0.4305 0.7610 0.9500; neighbours 1 C at 1.20 Å
O ×8 at 0.0851 0.0029 0.7093; neighbours 1 C at 1.22 Å, 1 Cu at 1.97 Å
O ×8 at 0.2094 0.7259 0.6463; neighbours 1 C at 1.42 Å, 1 Cu at 1.82 Å
O ×8 at 0.1726 0.6587 0.8652; neighbours 1 O at 1.20 Å
O ×8 at 0.2595 0.0548 0.8531; neighbours 1 O at 1.20 Å
Volume 176.3 Å³ per formula unit, formation energy -582 kJ/mol

* * *

Relaxed crystal structure (±0.7 kcal/mol per atom)

### Pb3Mn7O15
Space group Cmc2_1 (No. 36), 200 atoms in the conventional cell
Cell: a = 17.353 Å, b = 9.880 Å, c = 13.513 Å
Mn ×8; neighbours 6 O at 1.88–1.95 Å
Mn ×8; neighbours 6 O at 1.85–1.95 Å
Mn ×8; neighbours 6 O at 1.93–2.20 Å, 1 Mn at 2.78 Å
Mn ×8; neighbours 6 O at 1.91–2.05 Å
Mn ×4; neighbours 6 O at 1.90 Å
Mn ×4; neighbours 6 O at 1.94–2.05 Å
Mn ×8; neighbours 6 O at 1.89–1.96 Å
Mn ×8; neighbours 6 O at 1.93–2.22 Å, 1 Mn at 2.78 Å
Pb ×8; neighbours 8 O at 2.26–3.06 Å
Pb ×8; neighbours 4 O at 2.27–2.46 Å
Pb ×4; neighbours 4 O at 2.28–2.49 Å
Pb ×4; neighbours 8 O at 2.29–3.06 Å
O ×8; neighbours 3 Mn at 1.88–2.11 Å, 1 Pb at 2.58 Å
O ×8; neighbours 2 Mn at 2.00–2.22 Å, 3 Pb at 2.26–3.06 Å
O ×8; neighbours 3 Mn at 1.85–2.09 Å, 1 Pb at 2.56 Å
O ×8; neighbours 3 Mn at 1.91–1.98 Å, 1 Pb at 2.78 Å
O ×4; neighbours 3 Mn at 1.90–1.93 Å
O ×4; neighbours 3 Mn at 1.90–2.05 Å, 1 Pb at 2.38 Å
O ×4; neighbours 3 Mn at 1.90–1.96 Å
O ×4; neighbours 3 Mn at 1.90–2.05 Å, 1 Pb at 2.49 Å
O ×8; neighbours 3 Mn at 1.89–1.99 Å, 1 Pb at 2.81 Å
O ×8; neighbours 3 Mn at 1.91–1.95 Å
O ×8; neighbours 3 Mn at 1.91–1.95 Å
O ×8; neighbours 3 Mn at 1.90–1.96 Å, 1 Pb at 2.83 Å
O ×8; neighbours 2 Mn at 1.97–2.20 Å, 3 Pb at 2.28–3.04 Å
O ×8; neighbours 3 Mn at 1.89–2.00 Å, 1 Pb at 2.64 Å
O ×8; neighbours 2 Mn at 2.00 Å, 3 Pb at 2.33–3.06 Å
O ×8; neighbours 3 Mn at 1.90–2.05 Å, 1 Pb at 2.46 Å
O ×8; neighbours 3 Mn at 1.90–2.05 Å, 1 Pb at 2.40 Å
Volume 289.6 Å³ per formula unit, formation energy -1030 kcal/mol